Polymorphs of Cr2VO4 (calculated, from a machine-learned potential, ±7 meV/atom)

A) I4_1/amd, 73.6 Å³ per formula unit, relative energy 0 meV/atom
   V: 4 O at 2.00 Å
   Cr: 6 O at 2.00 Å
   O: 3 Cr at 2.00 Å, 1 V at 2.00 Å
B) I4_1/amd, 73.8 Å³ per formula unit, relative energy 1 meV/atom
   V: 4 O at 2.00 Å
   Cr: 6 O at 2.00 Å
   O: 1 V at 2.00 Å, 3 Cr at 2.00 Å
C) Fd-3m, 73.8 Å³ per formula unit, relative energy 1 meV/atom
   V: 4 O at 2.00 Å
   Cr: 6 O at 2.00 Å
   O: 1 V at 2.00 Å, 3 Cr at 2.00 Å